# Crystal structures (computed, ±0.03 eV per atom)

### MoW2Te6
Space group P3m1 (No. 156), 9 atoms in the conventional cell
Cell: a = 3.509 Å, c = 30.744 Å
Te ×1 at 0.3333 0.6667 0.4057; neighbours 3 W at 2.72 Å
Te ×1 at 0.6667 0.3333 0.0607; neighbours 3 Mo at 2.71 Å
Te ×1 at 0.6667 0.3333 0.5159; neighbours 3 W at 2.72 Å
Te ×1 at 0.6667 0.3333 0.1781; neighbours 3 Mo at 2.71 Å
Te ×1 at 0.6667 0.3333 0.6335; neighbours 3 W at 2.71 Å
Te ×1 at 0.3333 0.6667 0.2879; neighbours 3 W at 2.72 Å
Mo ×1 at 0.3333 0.6667 0.1194; neighbours 6 Te at 2.71 Å, 6 Mo at 3.51 Å
W ×1 at 0.3333 0.6667 0.5748; neighbours 6 Te at 2.71 Å, 6 W at 3.51 Å
W ×1 at 0.6667 0.3333 0.3468; neighbours 6 Te at 2.72 Å, 6 W at 3.51 Å
Volume 327.8 Å³ per formula unit, formation energy −1.56 eV per formula unit

### Mo2WTe6
Space group P3m1 (No. 156), 9 atoms in the conventional cell
Cell: a = 3.510 Å, c = 30.552 Å
Te ×1 at 0.3333 0.6667 0.4059; neighbours 3 Mo at 2.71 Å
Te ×1 at 0.6667 0.3333 0.0594; neighbours 3 Mo at 2.71 Å
Te ×1 at 0.6667 0.3333 0.5165; neighbours 3 W at 2.72 Å
Te ×1 at 0.6667 0.3333 0.1776; neighbours 3 Mo at 2.71 Å
Te ×1 at 0.6667 0.3333 0.6349; neighbours 3 W at 2.71 Å
Te ×1 at 0.3333 0.6667 0.2876; neighbours 3 Mo at 2.71 Å
Mo ×1 at 0.3333 0.6667 0.1184; neighbours 6 Te at 2.71 Å, 6 Mo at 3.51 Å
Mo ×1 at 0.6667 0.3333 0.3468; neighbours 6 Te at 2.71 Å, 6 Mo at 3.51 Å
W ×1 at 0.3333 0.6667 0.5758; neighbours 6 Te at 2.71 Å, 6 W at 3.51 Å
Volume 326.0 Å³ per formula unit, formation energy −2.18 eV per formula unit

### Mo3WTe8
Space group P3m1 (No. 156), 12 atoms in the conventional cell
Cell: a = 3.508 Å, c = 37.521 Å
Te ×1 at 0.6667 0.3333 0.3307; neighbours 3 Mo at 2.71 Å
Te ×1 at 0.6667 0.3333 0.7031; neighbours 3 W at 2.71 Å
Te ×1 at 0.0000 0.0000 0.0487; neighbours 3 Mo at 2.71 Å
Te ×1 at 0.0000 0.0000 0.4205; neighbours 3 Mo at 2.71 Å
Te ×1 at 0.0000 0.0000 0.1449; neighbours 3 Mo at 2.71 Å
Te ×1 at 0.0000 0.0000 0.5168; neighbours 3 Mo at 2.71 Å
Te ×1 at 0.6667 0.3333 0.2344; neighbours 3 Mo at 2.71 Å
Te ×1 at 0.6667 0.3333 0.6067; neighbours 3 W at 2.72 Å
Mo ×1 at 0.6667 0.3333 0.0967; neighbours 6 Te at 2.71 Å, 6 Mo at 3.51 Å
Mo ×1 at 0.6667 0.3333 0.4686; neighbours 6 Te at 2.71 Å, 6 Mo at 3.51 Å
Mo ×1 at 0.0000 0.0000 0.2826; neighbours 6 Te at 2.71 Å, 6 Mo at 3.51 Å
W ×1 at 0.0000 0.0000 0.6550; neighbours 6 Te at 2.71 Å, 6 W at 3.51 Å
Volume 399.9 Å³ per formula unit, formation energy −3.20 eV per formula unit

### MoW3Te8
Space group P3m1 (No. 156), 12 atoms in the conventional cell
Cell: a = 3.509 Å, c = 37.504 Å
Te ×1 at 0.0000 0.0000 0.3303; neighbours 3 W at 2.72 Å
Te ×1 at 0.0000 0.0000 0.7042; neighbours 3 W at 2.71 Å
Te ×1 at 0.3333 0.6667 0.0474; neighbours 3 Mo at 2.71 Å
Te ×1 at 0.3333 0.6667 0.4210; neighbours 3 W at 2.72 Å
Te ×1 at 0.3333 0.6667 0.1437; neighbours 3 Mo at 2.71 Å
Te ×1 at 0.3333 0.6667 0.5175; neighbours 3 W at 2.72 Å
Te ×1 at 0.0000 0.0000 0.2338; neighbours 3 W at 2.72 Å
Te ×1 at 0.0000 0.0000 0.6078; neighbours 3 W at 2.72 Å
Mo ×1 at 0.0000 0.0000 0.0955; neighbours 6 Te at 2.71 Å, 6 Mo at 3.51 Å
W ×1 at 0.0000 0.0000 0.4693; neighbours 6 Te at 2.72 Å, 6 W at 3.51 Å
W ×1 at 0.3333 0.6667 0.2821; neighbours 6 Te at 2.72 Å, 6 W at 3.51 Å
W ×1 at 0.3333 0.6667 0.6561; neighbours 6 Te at 2.71 Å, 6 W at 3.51 Å
Volume 399.8 Å³ per formula unit, formation energy −1.97 eV per formula unit